# Crystal structures of Li11Mn12B12O36 (calculated, ±50 kJ/mol)

1) P1, 713.0 Å³ per formula unit, relative energy 7.4 kJ/mol; a = 8.692 Å, b = 8.697 Å, c = 10.289 Å, α = 99.4 °, β = 97.9 °, γ = 108.5 °
   Li: 4 O at 1.86–2.03 Å
   Mn: 5 O at 1.89–2.24 Å
   B: 3 O at 1.35–1.41 Å
   O: 1 B at 1.35–1.41 Å, 0 to 2 Li at 1.86–2.03 Å, 1 to 2 Mn at 1.89–2.24 Å

2) P1, 709.5 Å³ per formula unit, relative energy 0.0 kJ/mol; a = 8.943 Å, b = 8.960 Å, c = 11.370 Å, α = 67.0 °, β = 88.9 °, γ = 60.2 °
   Li: 4 O at 1.82–2.14 Å
   Mn: 5 O at 1.88–2.32 Å
   B: 3 O at 1.35–1.43 Å
   O: 1 B at 1.35–1.43 Å, 0 to 2 Li at 1.82–2.14 Å, 1 to 2 Mn at 1.88–2.32 Å

3) P1, 717.2 Å³ per formula unit, relative energy 19.5 kJ/mol; a = 9.246 Å, b = 9.540 Å, c = 9.674 Å, α = 65.2 °, β = 69.0 °, γ = 87.5 °
   Li: 4 O at 1.86–2.06 Å
   Mn: 5 O at 1.91–2.37 Å
   B: 3 O at 1.35–1.43 Å
   O: 1 B at 1.35–1.43 Å, 0 to 2 Li at 1.86–2.06 Å, 1 to 2 Mn at 1.91–2.37 Å

* * *

# Crystal structures of Li12Mn3V5P12O48 (±7 meV/atom)

A) P1, 872.5 Å³ per formula unit, relative energy 2 meV/atom; a = 8.484 Å, b = 8.585 Å, c = 11.982 Å, α = 90.3 °, β = 91.2 °, γ = 90.1 °
   Li: 4 O at 1.90–2.11 Å
   Mn: 6 O at 1.85–2.39 Å
   V: 6 O at 1.88–2.17 Å
   P: 4 O at 1.49–1.56 Å
   O: 1 P at 1.49–1.56 Å, 0 to 2 Li at 1.90–2.11 Å, 0 to 1 V at 1.88–2.17 Å, 0 to 1 Mn at 1.85–2.39 Å
B) P1, 871.2 Å³ per formula unit, relative energy 0 meV/atom; a = 8.455 Å, b = 8.485 Å, c = 12.151 Å, α = 88.3 °, β = 89.6 °, γ = 90.0 °
   Li: 4 O at 1.93–2.12 Å
   Mn: 6 O at 1.86–2.43 Å
   V: 6 O at 1.89–2.16 Å
   P: 4 O at 1.49–1.56 Å
   O: 1 P at 1.49–1.56 Å, 0 to 2 Li at 1.93–2.12 Å, 0 to 1 V at 1.89–2.16 Å, 0 to 1 Mn at 1.86–2.43 Å
C) P1, 871.1 Å³ per formula unit, relative energy 1 meV/atom; a = 8.480 Å, b = 8.506 Å, c = 12.079 Å, α = 89.8 °, β = 88.7 °, γ = 89.5 °
   Li: 4 O at 1.87–2.10 Å
   Mn: 6 O at 1.87–2.40 Å
   V: 6 O at 1.89–2.14 Å
   P: 4 O at 1.50–1.56 Å
   O: 1 P at 1.50–1.56 Å, 0 to 1 Mn at 1.87–2.40 Å, 0 to 2 Li at 1.87–2.10 Å, 0 to 1 V at 1.89–2.14 Å

* * *

# Crystal structures of Li13Mn8O24

A) P2/m, 388.4 Å³ per formula unit, energy above the lowest 1 meV/atom
   Li: 6 O at 1.91–2.27 Å
   Mn: 6 O at 1.84–1.93 Å, 2 to 3 Mn at 2.79–2.82 Å
   O: 2 Mn at 1.84–1.93 Å, 3 to 4 Li at 1.91–2.27 Å
B) C2, 389.5 Å³ per formula unit, energy above the lowest 1 meV/atom
   Li: 6 O at 1.92–2.21 Å
   Mn: 6 O at 1.86–1.93 Å, 1 to 2 Mn at 2.80–2.82 Å
   O: 2 Mn at 1.86–1.93 Å, 3 to 4 Li at 1.92–2.21 Å
C) P-1, 388.9 Å³ per formula unit, energy above the lowest 0 meV/atom
   Li: 6 O at 1.93–2.40 Å
   Mn: 6 O at 1.79–1.93 Å, 0 to 2 Mn at 2.79–2.81 Å
   O: 2 Mn at 1.79–1.93 Å, 3 to 4 Li at 1.93–2.40 Å